## Crystal structure (calculated, ±0.03 eV per atom)

NaYTiP2SO12
Space group Cc (No. 9), 72 atoms in the conventional cell
Cell: a = 15.062 Å, b = 8.645 Å, c = 9.142 Å, β = 122.52 °
Na ×4 at 0.8547 0.8044 0.5312; neighbours 6 O at 2.29–2.87 Å
Y ×4 at 0.1048 0.2616 0.0752; neighbours 6 O at 2.16–2.25 Å
Ti ×4 at 0.8880 0.7463 0.9470; neighbours 6 O at 1.88–2.08 Å
P ×4 at 0.9770 0.4742 0.2505; neighbours 4 O at 1.49–1.57 Å
P ×4 at 0.8619 0.9226 0.2446; neighbours 4 O at 1.50–1.55 Å
S ×4 at 0.1430 0.8712 0.2471; neighbours 4 O at 1.45–1.49 Å
O ×4 at 0.9046 0.5945 0.1067; neighbours 1 P at 1.57 Å, 1 Ti at 1.88 Å
O ×4 at 0.0478 0.8002 0.0990; neighbours 1 S at 1.48 Å, 1 Ti at 2.08 Å
O ×4 at 0.8601 0.9023 0.0742; neighbours 1 P at 1.55 Å, 1 Ti at 1.97 Å, 1 Na at 2.56 Å
O ×4 at 0.0728 0.4482 0.8958; neighbours 1 P at 1.49 Å, 1 Y at 2.16 Å
O ×4 at 0.9522 0.1598 0.8957; neighbours 1 P at 1.50 Å, 1 Y at 2.17 Å, 1 Na at 2.40 Å
O ×4 at 0.1410 0.1287 0.9035; neighbours 1 S at 1.45 Å, 1 Y at 2.24 Å
O ×4 at 0.9102 0.5993 0.8150; neighbours 1 P at 1.55 Å, 1 Ti at 1.90 Å, 1 Na at 2.87 Å
O ×4 at 0.8743 0.9011 0.7808; neighbours 1 P at 1.55 Å, 1 Ti at 1.95 Å, 1 Na at 2.29 Å
O ×4 at 0.2341 0.2223 0.7767; neighbours 1 S at 1.49 Å, 1 Ti at 1.99 Å
O ×4 at 0.0055 0.3472 0.1689; neighbours 1 P at 1.51 Å, 1 Y at 2.21 Å, 1 Na at 2.32 Å
O ×4 at 0.1562 0.0300 0.2088; neighbours 1 S at 1.46 Å, 1 Y at 2.25 Å
O ×4 at 0.7617 0.8653 0.2294; neighbours 1 P at 1.52 Å, 1 Y at 2.19 Å, 1 Na at 2.39 Å
Volume 250.9 Å³ per formula unit, formation energy -48.59 eV per formula unit